# Lowest-energy products of mixtures of solids, 0 K (computed, machine-learned potential)

FeBr3 + WBr6: no products of lower energy found

ThF4 + V: no products of lower energy found


PbCl2 + MgCl2: no products of lower energy found

CO2 + Hf -> C + HfO2
Formation energies (kJ/mol): CO2 -427; Hf 0; C 0; HfO2 -1122.
ΔE = 1×(0) + 1×(-1122) − 1×(-427) − 1×(0) = -695 ± 8 kJ/mol


NaBr + PdBr2: no products of lower energy found
Ce2Se3 + Ir: no products of lower energy found


SrTe + Pt: no products of lower energy found
3 PdBr2 + 2 Pm → 3 Pd + 2 PmBr3   -13.02 ± 0.2 eV
Al2Se3 + PdSe: no products of lower energy found
6 H2O + 2 In → 3 H2 + 2 InH3O3   -0.04 ± 1.1 eV
SrO + Cr: no products of lower energy found
PbTe + SrTe: no products of lower energy found
TiI4 + TaI5: no products of lower energy found
EuS + Pu: no products of lower energy found
ZnSe + Np2Se5: no products of lower energy found
In2O3 + Nb2O5 → 2 InNbO4   -0.68 ± 0.2 eV